## SmTh polymorphs (computed, from a machine-learned potential, ±7 meV/atom)

a) R-3m, 63.7 Å³ per formula unit, energy above the lowest 0 meV/atom; a = 3.559 Å, c = 17.429 Å
   Sm (0.000, 0.000, 0.000): 12 Th at 3.56–5.03 Å, 6 Sm at 3.56 Å
   Th (0.667, 0.333, 0.833): 12 Sm at 3.56–5.03 Å, 6 Th at 3.56 Å

b) P-6m2, 64.5 Å³ per formula unit, energy above the lowest 26 meV/atom; a = 3.561 Å, c = 5.877 Å
   Sm (0.667, 0.333, 0.500): 6 Sm at 3.56 Å, 6 Th at 3.59 Å
   Th (0.333, 0.667, 0.000): 6 Th at 3.56 Å, 6 Sm at 3.59 Å


## SmTl polymorphs (±0.3 kcal/mol)

a) P4/mmm, 54.2 Å³ per formula unit, relative energy 0.0 kcal/mol; a = 3.499 Å, c = 4.425 Å
   Sm (0.500, 0.500, 0.000): 8 Tl at 3.32 Å, 10 Sm at 3.50–4.95 Å
   Tl (0.000, 0.000, 0.500): 8 Sm at 3.32 Å, 4 Tl at 3.50 Å
b) Pm-3m, 55.4 Å³ per formula unit, relative energy 0.6 kcal/mol; a = 3.813 Å
   Sm (0.500, 0.500, 0.500): 8 Tl at 3.30 Å, 6 Sm at 3.81 Å
   Tl (0.000, 0.000, 0.000): 8 Sm at 3.30 Å


## SmTm3 polymorphs (±0.6 kcal/mol)

A) Pm-3m, 121.0 Å³ per formula unit, relative energy 2.5 kcal/mol; a = 4.946 Å
   Sm (0.000, 0.000, 0.000): 12 Tm at 3.50 Å, 6 Sm at 4.95 Å
   Tm (0.000, 0.500, 0.500): 8 Tm at 3.50 Å, 4 Sm at 3.50 Å

B) P6_3/mmc, 121.8 Å³ per formula unit, relative energy 0.0 kcal/mol; a = 7.073 Å, c = 5.622 Å
   Sm (0.333, 0.667, 0.750): 12 Tm at 3.48–3.54 Å
   Tm (0.166, 0.331, 0.250): 8 Tm at 3.47–3.56 Å, 4 Sm at 3.48–3.54 Å